## Crystal structures (computed, ±5 kJ/mol per atom)

NaW12P4O44
Space group P1 (No. 1), 61 atoms in the conventional cell
Cell: a = 5.299 Å, b = 6.573 Å, c = 23.632 Å, α = 89.85 °, β = 89.96 °, γ = 90.00 °
Na: neighbours 9 O at 2.32–3.01 Å
P: neighbours 4 O at 1.52–1.54 Å
W: neighbours 6 O at 1.77–2.11 Å
O: neighbours 0 to 1 P at 1.52–1.54 Å, 1 to 2 W at 1.77–2.11 Å, 0 to 2 Na at 2.32–3.01 Å
Volume 823.0 Å³ per formula unit, formation energy -13416 kJ/mol

Sr2CoReO6
Space group I4/m (No. 87), 20 atoms in the conventional cell
Cell: a = 5.520 Å, c = 7.946 Å
Sr ×4 at 0.5000 0.0000 0.7500; neighbours 12 O at 2.59–3.00 Å
Co ×2 at 0.5000 0.5000 0.5000; neighbours 6 O at 2.05 Å
Re ×2 at 0.5000 0.5000 0.0000; neighbours 6 O at 1.90 Å
O ×4 at 0.5000 0.5000 0.7591; neighbours 1 Re at 1.91 Å, 1 Co at 2.06 Å, 4 Sr at 2.76 Å
O ×8 at 0.7028 0.7785 0.0000; neighbours 1 Re at 1.90 Å, 1 Co at 2.05 Å, 4 Sr at 2.59–3.00 Å
Volume 121.1 Å³ per formula unit, formation energy -2255 kJ/mol

Be3Pd
Space group I4/mmm (No. 139), 8 atoms in the conventional cell
Cell: a = 3.295 Å, c = 7.157 Å
Be ×4 at 0.5000 0.0000 0.7500; neighbours 4 Be at 2.33 Å, 4 Pd at 2.43 Å
Be ×2 at 0.0000 0.0000 0.5000; neighbours 4 Pd at 2.33 Å
Pd ×2 at 0.5000 0.5000 0.5000; neighbours 12 Be at 2.33–2.43 Å, 4 Pd at 3.30 Å
Volume 38.9 Å³ per formula unit, formation energy -126 kJ/mol

Na15Ca10Nb2P9S9O72
Space group P1 (No. 1), 117 atoms in the conventional cell
Cell: a = 9.002 Å, b = 9.054 Å, c = 22.109 Å, α = 89.30 °, β = 89.04 °, γ = 60.63 °
Na: neighbours 5 to 8 O at 2.21–3.04 Å
Ca: neighbours 6 to 8 O at 2.19–3.10 Å
Nb: neighbours 6 O at 1.88–2.17 Å
P: neighbours 4 O at 1.50–1.64 Å
S: neighbours 4 O at 1.44–1.51 Å
O: neighbours 0 to 1 P at 1.50–1.64 Å, 0 to 2 Ca at 2.19–3.10 Å, 0 to 3 Na at 2.21–3.04 Å, 0 to 1 S at 1.44–1.51 Å, 0 to 1 Nb at 1.88–2.17 Å
Volume 1570.1 Å³ per formula unit, formation energy -28757 kJ/mol

ZnO
Space group P6_3mc (No. 186), 4 atoms in the conventional cell
Cell: a = 3.243 Å, c = 5.179 Å
Zn ×2 at 0.6667 0.3333 0.4990; neighbours 4 O at 1.97 Å
O ×2 at 0.6667 0.3333 0.8813; neighbours 4 Zn at 1.97 Å
Volume 23.6 Å³ per formula unit, formation energy -352 kJ/mol

Mn3O4
Space group P-1 (No. 2), 28 atoms in the conventional cell
Cell: a = 2.971 Å, b = 10.022 Å, c = 11.844 Å, α = 89.50 °, β = 89.96 °, γ = 85.53 °
Mn ×2 at 0.7806 0.9170 0.9188; neighbours 5 O at 1.85–2.12 Å
Mn ×2 at 0.7453 0.9105 0.2463; neighbours 6 O at 1.90–2.23 Å
Mn ×2 at 0.2125 0.6361 0.9993; neighbours 5 O at 1.92–2.18 Å
Mn ×2 at 0.7731 0.9086 0.5882; neighbours 6 O at 1.90–2.21 Å
Mn ×2 at 0.7798 0.3736 0.4970; neighbours 4 O at 1.93–2.09 Å
Mn ×2 at 0.7369 0.6218 0.2493; neighbours 4 O at 1.95–2.09 Å
O ×2 at 0.2042 0.0557 0.9207; neighbours 4 Mn at 1.92–2.12 Å
O ×2 at 0.7439 0.5522 0.4040; neighbours 4 Mn at 1.95–2.09 Å
O ×2 at 0.3182 0.2687 0.0684; neighbours 3 Mn at 1.91–1.95 Å
O ×2 at 0.6975 0.2095 0.4175; neighbours 3 Mn at 1.90–1.93 Å
O ×2 at 0.7363 0.5560 0.0861; neighbours 4 Mn at 1.97–2.18 Å
O ×2 at 0.7951 0.2324 0.7547; neighbours 4 Mn at 1.90–2.23 Å
O ×2 at 0.7236 0.9476 0.7646; neighbours 4 Mn at 1.85–2.21 Å
O ×2 at 0.2397 0.0413 0.5939; neighbours 4 Mn at 1.96–2.21 Å
Volume 87.9 Å³ per formula unit, formation energy -1286 kJ/mol

MgSb2O4
Space group P4_2/mbc (No. 135), 28 atoms in the conventional cell
Cell: a = 8.433 Å, c = 5.910 Å
Mg ×4 at 0.0000 0.5000 0.2500; neighbours 6 O at 2.05–2.11 Å
Sb ×8 at 0.8353 0.8252 0.0000; neighbours 3 O at 1.92–1.99 Å
O ×8 at 0.8635 0.5989 0.0000; neighbours 1 Sb at 1.92 Å, 2 Mg at 2.05 Å
O ×8 at 0.1771 0.6771 0.2500; neighbours 2 Sb at 1.99 Å, 1 Mg at 2.11 Å
Volume 105.1 Å³ per formula unit, formation energy -1350 kJ/mol

Cs2Re3Se4I3
Space group P2_1/c (No. 14), 96 atoms in the conventional cell
Cell: a = 10.008 Å, b = 28.787 Å, c = 11.555 Å, β = 105.97 °
Cs ×4 at 0.1677 0.7270 0.1692; neighbours 5 Se at 3.60–4.55 Å, 7 I at 3.77–4.75 Å
Cs ×4 at 0.7739 0.0431 0.0669; neighbours 6 Se at 3.66–3.87 Å, 6 I at 3.97–4.30 Å
Cs ×4 at 0.7506 0.0417 0.5672; neighbours 4 Se at 3.54–3.88 Å, 6 I at 3.69–4.07 Å
Cs ×4 at 0.6642 0.8630 0.2891; neighbours 5 Se at 3.67–4.08 Å, 6 I at 3.69–4.26 Å
Re ×4 at 0.5662 0.6536 0.3794; neighbours 4 Se at 2.51 Å, 4 Re at 2.62 Å, 1 I at 2.79 Å
Re ×4 at 0.8056 0.6105 0.2090; neighbours 4 Se at 2.51–2.53 Å, 4 Re at 2.62 Å, 1 I at 2.79 Å
Re ×4 at 0.5633 0.6524 0.1517; neighbours 4 Se at 2.52 Å, 4 Re at 2.62 Å, 1 I at 2.80 Å
Re ×4 at 0.8080 0.6118 0.4372; neighbours 4 Se at 2.52 Å, 4 Re at 2.61–2.63 Å, 1 I at 2.78 Å
Re ×4 at 0.5978 0.5748 0.2756; neighbours 4 Se at 2.51 Å, 4 Re at 2.62 Å, 1 I at 2.79 Å
Re ×4 at 0.7758 0.6890 0.3133; neighbours 4 Se at 2.51 Å, 4 Re at 2.61–2.63 Å, 1 I at 2.79 Å
Se ×4 at 0.6319 0.1170 0.2785; neighbours 3 Re at 2.52 Å, 3 Cs at 3.71–3.88 Å
Se ×4 at 0.8343 0.5368 0.3325; neighbours 3 Re at 2.52 Å, 3 Cs at 3.71–3.77 Å
Se ×4 at 0.7682 0.6862 0.0941; neighbours 3 Re at 2.51 Å, 2 Cs at 3.67–4.03 Å
Se ×4 at 0.7724 0.8115 0.0294; neighbours 3 Re at 2.51 Å, 2 Cs at 3.76–4.55 Å
Se ×4 at 0.6032 0.5778 0.4942; neighbours 3 Re at 2.51 Å, 3 Cs at 3.71–3.87 Å
Se ×4 at 0.5413 0.7274 0.2582; neighbours 3 Re at 2.51 Å, 2 Cs at 3.60–4.08 Å
Se ×4 at 0.0036 0.6460 0.3668; neighbours 3 Re at 2.51 Å, 2 Cs at 3.66–3.92 Å
Se ×4 at 0.5995 0.5760 0.0579; neighbours 3 Re at 2.51 Å, 3 Cs at 3.54–3.78 Å
I ×4 at 0.3823 0.8195 0.0097; neighbours 1 Re at 2.79 Å, 4 Cs at 3.87–4.26 Å
I ×4 at 0.9309 0.7711 0.3488; neighbours 1 Re at 2.79 Å, 3 Cs at 3.69–3.81 Å
I ×4 at 0.9847 0.9169 0.1559; neighbours 1 Re at 2.78 Å, 4 Cs at 3.74–4.22 Å
I ×4 at 0.6295 0.3232 0.0655; neighbours 1 Re at 2.80 Å, 4 Cs at 3.93–4.21 Å
I ×4 at 0.5340 0.9887 0.2539; neighbours 1 Re at 2.79 Å, 5 Cs at 3.83–4.22 Å
I ×4 at 0.9769 0.5760 0.0755; neighbours 1 Re at 2.79 Å, 5 Cs at 3.69–4.75 Å
Volume 400.0 Å³ per formula unit, formation energy -1024 kJ/mol